Crystal structure (calculated, ±0.7 kcal/mol per atom)

### CeSe2
Space group P1 (No. 1), 36 atoms in the conventional cell
Cell: a = 5.707 Å, b = 13.461 Å, c = 14.334 Å, α = 103.38 °, β = 90.06 °, γ = 90.45 °
Ce ×1 at 0.5267 0.5834 0.7500
Ce ×1 at 0.5221 0.1584 0.3029
Ce ×1 at 0.0219 0.3437 0.2186
Ce ×1 at 0.0142 0.7976 0.6757
Ce ×1 at 0.5167 0.7065 0.1161
Ce ×1 at 0.5196 0.8838 0.4877
Ce ×1 at 0.0450 0.4720 0.9119
Ce ×1 at 0.0234 0.0667 0.5031
Ce ×1 at 0.5263 0.2077 0.7114
Ce ×1 at 0.0187 0.6562 0.2809
Ce ×1 at 0.0195 0.3782 0.5556
Ce ×1 at 0.5215 0.5443 0.4462
Se ×1 at 0.7726 0.8363 0.8752
Se ×1 at 0.8130 0.1490 0.1185
Se ×1 at 0.2289 0.1513 0.1187
Se ×1 at 0.1394 0.8995 0.8724
Se ×1 at 0.7848 0.6719 0.9331
Se ×1 at 0.7273 0.9546 0.3156
Se ×1 at 0.2716 0.5000 0.1100
Se ×1 at 0.2727 0.0010 0.6730
Se ×1 at 0.0249 0.5713 0.7044
Se ×1 at 0.0238 0.2207 0.3787
Se ×1 at 0.5228 0.3709 0.2879
Se ×1 at 0.5140 0.7249 0.6154
Se ×1 at 0.7773 0.5013 0.1075
Se ×1 at 0.7713 0.0006 0.6744
Se ×1 at 0.2780 0.6756 0.9300
Se ×1 at 0.3113 0.9551 0.3169
Se ×1 at 0.5374 0.4095 0.8525
Se ×1 at 0.5255 0.1345 0.5090
Se ×1 at 0.0206 0.7777 0.1511
Se ×1 at 0.0182 0.8196 0.4731
Se ×1 at 0.5206 0.4073 0.5808
Se ×1 at 0.0215 0.5154 0.4154
Se ×1 at 0.0277 0.2618 0.7012
Se ×1 at 0.5190 0.6915 0.3251
Volume 89.3 Å³ per formula unit, formation energy -121 kcal/mol